## Crystal structures (computed, from a machine-learned potential, ±6 kJ/mol per atom)

Hg3Se2I2
Space group Imma (No. 74), 56 atoms in the conventional cell
Cell: a = 9.669 Å, b = 19.360 Å, c = 9.561 Å
Hg ×8 at 0.2500 0.5968 0.2500; neighbours 2 Se at 2.54 Å, 2 I at 3.07 Å
Hg ×8 at 0.2224 0.7500 0.4941; neighbours 2 Se at 2.51 Å, 4 I at 3.16–3.64 Å
Hg ×8 at 0.0000 0.8821 0.9516; neighbours 2 Se at 2.52 Å, 2 I at 3.05–3.21 Å
Se ×16 at 0.2421 0.6209 0.5105; neighbours 3 Hg at 2.51–2.54 Å
I ×8 at 0.0000 0.9989 0.7382; neighbours 3 Hg at 3.05–3.07 Å
I ×4 at 0.5000 0.7500 0.2474; neighbours 4 Hg at 3.16–3.57 Å
I ×4 at 0.5000 0.7500 0.7514; neighbours 6 Hg at 3.21–3.64 Å
Volume 223.7 Å³ per formula unit, formation energy -226 kJ/mol

Mg6LaCd
Space group Pm (No. 6), 8 atoms in the conventional cell
Cell: a = 6.330 Å, b = 4.997 Å, c = 6.606 Å, β = 106.94 °
La ×1 at 0.1273 0.5000 0.4030; neighbours 2 Cd at 3.18–3.38 Å, 12 Mg at 3.29–4.20 Å, 2 La at 5.00 Å
Mg ×1 at 0.1820 0.5000 0.9140; neighbours 1 Cd at 2.98 Å, 6 Mg at 3.13–3.37 Å, 2 La at 3.29–3.35 Å
Mg ×1 at 0.6668 0.5000 0.7993; neighbours 8 Mg at 3.05–3.37 Å, 2 Cd at 3.22–3.43 Å, 2 La at 3.65–4.20 Å
Mg ×1 at 0.3633 0.0000 0.2125; neighbours 2 Cd at 2.89 Å, 7 Mg at 3.18–3.34 Å, 2 La at 3.34 Å
Mg ×1 at 0.8372 0.0000 0.0932; neighbours 7 Mg at 3.16–3.32 Å, 2 Cd at 3.28 Å, 2 La at 3.41 Å
Mg ×1 at 0.3768 0.0000 0.7182; neighbours 9 Mg at 3.05–3.32 Å, 2 La at 3.34 Å
Mg ×1 at 0.8450 0.0000 0.5941; neighbours 7 Mg at 3.20–3.34 Å, 2 Cd at 3.37 Å, 2 La at 3.51 Å
Cd ×1 at 0.6016 0.5000 0.2656; neighbours 9 Mg at 2.89–3.43 Å, 2 La at 3.18–3.38 Å
Volume 199.9 Å³ per formula unit, formation energy -51 kJ/mol

UAu2Al
Space group Pnma (No. 62), 16 atoms in the conventional cell
Cell: a = 8.231 Å, b = 6.929 Å, c = 5.552 Å
U ×4 at 0.9454 0.2500 0.3543; neighbours 10 Au at 3.02–3.72 Å, 5 Al at 3.07–3.67 Å, 4 U at 3.93–4.28 Å
Al ×4 at 0.6072 0.2500 0.6483; neighbours 6 Au at 2.60–2.73 Å, 5 U at 3.07–3.67 Å
Au ×8 at 0.8228 0.0479 0.8780; neighbours 3 Al at 2.60–2.73 Å, 4 Au at 2.80–3.28 Å, 5 U at 3.02–3.72 Å
Volume 79.2 Å³ per formula unit, formation energy -145 kJ/mol

Li4Mn3Fe3Te2O16
Space group P1 (No. 1), 28 atoms in the conventional cell
Cell: a = 5.927 Å, b = 5.960 Å, c = 9.654 Å, α = 90.92 °, β = 90.58 °, γ = 119.68 °
Li ×1 at 0.3469 0.6792 0.0892; neighbours 4 O at 1.91–2.02 Å
Li ×1 at 0.9956 0.9994 0.0179; neighbours 4 O at 1.81–2.13 Å
Li ×1 at 0.9909 0.9884 0.5181; neighbours 4 O at 1.81–2.10 Å
Li ×1 at 0.6709 0.3384 0.5888; neighbours 4 O at 1.92–2.05 Å
Mn ×1 at 0.1733 0.3393 0.7908; neighbours 6 O at 2.01–2.19 Å
Mn ×1 at 0.8330 0.1765 0.2913; neighbours 6 O at 1.86–2.24 Å
Mn ×1 at 0.3391 0.1668 0.2894; neighbours 6 O at 2.03–2.22 Å
Fe ×1 at 0.6568 0.8262 0.7860; neighbours 6 O at 1.90–2.13 Å
Fe ×1 at 0.1693 0.8245 0.7891; neighbours 6 O at 1.91–2.13 Å
Fe ×1 at 0.8236 0.6580 0.2851; neighbours 6 O at 1.92–2.11 Å
Te ×1 at 0.3245 0.6626 0.5157; neighbours 6 O at 1.92–1.97 Å
Te ×1 at 0.6719 0.3335 0.0158; neighbours 6 O at 1.92–1.96 Å
O ×1 at 0.6363 0.8118 0.4076; neighbours 1 Te at 1.93 Å, 1 Li at 2.10 Å, 1 Fe at 2.11 Å, 1 Mn at 2.22 Å
O ×1 at 0.4784 0.9596 0.6468; neighbours 1 Te at 1.97 Å, 1 Li at 2.05 Å, 2 Fe at 2.10–2.13 Å
O ×1 at 0.3484 0.6879 0.8920; neighbours 1 Li at 1.91 Å, 2 Fe at 1.91 Å, 1 Mn at 2.03 Å
O ×1 at 0.9903 0.9808 0.7051; neighbours 1 Li at 1.81 Å, 2 Fe at 1.90 Å, 1 Mn at 2.01 Å
O ×1 at 0.9755 0.9940 0.2051; neighbours 1 Li at 1.81 Å, 2 Mn at 1.87–2.03 Å, 1 Fe at 1.92 Å
O ×1 at 0.1654 0.8194 0.4098; neighbours 1 Te at 1.92 Å, 1 Li at 2.05 Å, 1 Fe at 2.11 Å, 1 Mn at 2.17 Å
O ×1 at 0.4841 0.5266 0.6408; neighbours 1 Te at 1.94 Å, 1 Li at 1.99 Å, 1 Fe at 2.07 Å, 1 Mn at 2.19 Å
O ×1 at 0.0405 0.5301 0.6449; neighbours 1 Te at 1.94 Å, 1 Li at 1.97 Å, 1 Fe at 2.04 Å, 1 Mn at 2.19 Å
O ×1 at 0.8225 0.6432 0.9038; neighbours 1 Te at 1.96 Å, 2 Fe at 2.12 Å, 1 Li at 2.13 Å
O ×1 at 0.1558 0.3373 0.4134; neighbours 1 Te at 1.93 Å, 2 Mn at 2.02–2.17 Å, 1 Li at 2.09 Å
O ×1 at 0.9704 0.5005 0.1429; neighbours 1 Te at 1.95 Å, 1 Li at 2.02 Å, 1 Fe at 2.08 Å, 1 Mn at 2.24 Å
O ×1 at 0.5278 0.4865 0.1410; neighbours 1 Te at 1.94 Å, 1 Li at 1.99 Å, 1 Fe at 2.05 Å, 1 Mn at 2.22 Å
O ×1 at 0.6916 0.3467 0.3899; neighbours 2 Mn at 1.86–2.04 Å, 1 Li at 1.92 Å, 1 Fe at 1.93 Å
O ×1 at 0.8252 0.1697 0.9104; neighbours 1 Te at 1.92 Å, 1 Li at 2.04 Å, 1 Fe at 2.12 Å, 1 Mn at 2.15 Å
O ×1 at 0.5454 0.0518 0.1471; neighbours 1 Te at 1.96 Å, 1 Li at 2.00 Å, 2 Mn at 2.01–2.16 Å
O ×1 at 0.3473 0.1630 0.9143; neighbours 1 Te at 1.92 Å, 1 Li at 2.09 Å, 1 Fe at 2.10 Å, 1 Mn at 2.16 Å
Volume 296.2 Å³ per formula unit, formation energy -4936 kJ/mol